## Q2S3O12 in R-3 (No. 148): Q = Al, Ga and In (calculated, from a machine-learned potential, ±0.03 eV per atom)

{"compound": "Al2S3O12", "a (Å)": "7.981", "c (Å)": "21.340", "volume per formula unit (Å³)": "196.2", "Q–O distance (Å)": "1.87", "energy of formation (eV per formula unit)": "-36.57"}
{"compound": "Ga2S3O12", "a (Å)": "8.032", "c (Å)": "21.858", "volume per formula unit (Å³)": "203.5", "Q–O distance (Å)": "1.94", "energy of formation (eV per formula unit)": "-29.78"}
{"compound": "In2S3O12", "a (Å)": "8.381", "c (Å)": "23.133", "volume per formula unit (Å³)": "234.6", "Q–O distance (Å)": "2.11", "energy of formation (eV per formula unit)": "-28.87"}